Relaxed crystal structures (calculated, ±0.05 eV/atom)

TiH4P2O9
Space group P2_1/c (No. 14), 64 atoms in the conventional cell
Cell: a = 8.573 Å, b = 4.958 Å, c = 16.054 Å, β = 110.20 °
Ti ×4 at 0.7586 0.7533 0.5113; neighbours 6 O at 1.91–1.96 Å
P ×4 at 0.9972 0.2532 0.6087; neighbours 4 O at 1.52–1.57 Å
P ×4 at 0.4682 0.7417 0.5997; neighbours 4 O at 1.52–1.55 Å
H ×4 at 0.1530 0.4280 0.7330; neighbours 1 O at 0.99 Å
H ×4 at 0.4197 0.7357 0.7241; neighbours 1 O at 0.99 Å
H ×4 at 0.8021 0.3957 0.7470; neighbours 1 O at 0.97 Å
H ×4 at 0.6949 0.2118 0.6713; neighbours 1 O at 0.97 Å
O ×4 at 0.1163 0.3397 0.5624; neighbours 1 P at 1.52 Å, 1 Ti at 1.91 Å
O ×4 at 0.9412 0.9626 0.5898; neighbours 1 P at 1.52 Å, 1 Ti at 1.94 Å
O ×4 at 0.8492 0.4443 0.5864; neighbours 1 P at 1.52 Å, 1 Ti at 1.94 Å
O ×4 at 0.0929 0.2573 0.7113; neighbours 1 H at 0.99 Å, 1 P at 1.57 Å
O ×4 at 0.3215 0.9294 0.5581; neighbours 1 P at 1.52 Å, 1 Ti at 1.91 Å
O ×4 at 0.4250 0.4547 0.5654; neighbours 1 P at 1.52 Å, 1 Ti at 1.93 Å
O ×4 at 0.6247 0.8397 0.5847; neighbours 1 P at 1.52 Å, 1 Ti at 1.96 Å
O ×4 at 0.5138 0.7467 0.7021; neighbours 1 H at 0.99 Å, 1 P at 1.55 Å
O ×4 at 0.7407 0.2269 0.7353; neighbours 2 H at 0.97 Å
Volume 160.1 Å³ per formula unit, formation energy -2.156 eV/atom

Mg3As2O8
Space group P2_1/c (No. 14), 26 atoms in the conventional cell
Cell: a = 5.293 Å, b = 8.296 Å, c = 8.970 Å, β = 120.42 °
Mg ×2 at 0.0000 0.0000 0.5000; neighbours 6 O at 2.04–2.14 Å
Mg ×4 at 0.0035 0.3574 0.6036; neighbours 5 O at 1.96–2.14 Å
As ×4 at 0.6507 0.3040 0.1944; neighbours 4 O at 1.67–1.69 Å
O ×4 at 0.1739 0.8753 0.7417; neighbours 1 As at 1.69 Å, 2 Mg at 2.04–2.14 Å
O ×4 at 0.7986 0.4342 0.3595; neighbours 1 As at 1.67 Å, 2 Mg at 1.96–1.99 Å
O ×4 at 0.2655 0.6474 0.9573; neighbours 1 As at 1.68 Å, 2 Mg at 2.04–2.14 Å
O ×4 at 0.7100 0.8009 0.3852; neighbours 1 As at 1.67 Å, 2 Mg at 1.97–2.13 Å
Volume 169.8 Å³ per formula unit, formation energy -2.380 eV/atom

BaSrCe2O6
Space group P4/mmm (No. 123), 10 atoms in the conventional cell
Cell: a = 4.400 Å, c = 8.798 Å
Ba ×1 at 0.5000 0.5000 0.0000; neighbours 12 O at 3.11–3.15 Å
Sr ×1 at 0.5000 0.5000 0.5000; neighbours 12 O at 3.07–3.11 Å
Ce ×2 at 0.0000 0.0000 0.7473; neighbours 6 O at 2.18–2.22 Å
O ×4 at 0.5000 0.0000 0.7437; neighbours 2 Ce at 2.20 Å, 2 Sr at 3.07 Å, 2 Ba at 3.15 Å
O ×1 at 0.0000 0.0000 0.5000; neighbours 2 Ce at 2.18 Å, 4 Sr at 3.11 Å
O ×1 at 0.0000 0.0000 0.0000; neighbours 2 Ce at 2.22 Å, 4 Ba at 3.11 Å
Volume 170.4 Å³ per formula unit, formation energy -3.387 eV/atom
Same arrangement of atoms: BaSrZr2O6, BaCo2PrO6, BaNdZr2O6, KNaMo2O6